## Relaxed crystal structure (calculated, ±3 kJ/mol per atom)

Zn3V3As4O16
Space group P2_1 (No. 4), 52 atoms in the conventional cell
Cell: a = 8.962 Å, b = 4.981 Å, c = 14.942 Å, β = 104.26 °
V ×2 at 0.1087 0.0692 0.8711; neighbours 6 O at 1.87–2.29 Å
V ×2 at 0.4220 0.9601 0.6308; neighbours 6 O at 1.87–2.34 Å
V ×2 at 0.2306 0.5500 0.7449; neighbours 4 O at 1.68–2.19 Å, 1 As at 2.55 Å
Zn ×2 at 0.8668 0.7718 0.4701; neighbours 4 O at 1.88–2.07 Å
Zn ×2 at 0.7391 0.0610 0.0302; neighbours 4 O at 1.90–2.21 Å
Zn ×2 at 0.7572 0.0033 0.7515; neighbours 6 O at 2.03–2.20 Å
As ×2 at 0.6658 0.5206 0.5977; neighbours 4 O at 1.67–1.73 Å
As ×2 at 0.0596 0.9385 0.6697; neighbours 3 O at 1.72–1.82 Å, 1 V at 2.55 Å
As ×2 at 0.5241 0.5559 0.1493; neighbours 3 O at 1.70–1.96 Å
As ×2 at 0.8591 0.5066 0.9066; neighbours 4 O at 1.64–1.76 Å
O ×2 at 0.2742 0.0085 0.5037; neighbours 1 As at 1.73 Å, 1 Zn at 1.93 Å, 1 V at 2.04 Å
O ×2 at 0.0230 0.6178 0.2570; neighbours 1 As at 1.72 Å, 1 V at 2.00 Å, 1 Zn at 2.08 Å
O ×2 at 0.9629 0.0288 0.5578; neighbours 1 As at 1.74 Å, 2 Zn at 1.88–2.07 Å
O ×2 at 0.4867 0.2214 0.4361; neighbours 1 As at 1.67 Å, 1 V at 1.87 Å
O ×2 at 0.5863 0.8786 0.9403; neighbours 1 As at 1.70 Å, 1 Zn at 1.90 Å
O ×2 at 0.7928 0.4428 0.0063; neighbours 1 As at 1.76 Å, 1 V at 1.93 Å, 1 Zn at 2.02 Å
O ×2 at 0.7730 0.8603 0.1497; neighbours 2 V at 1.84–1.87 Å, 1 Zn at 2.00 Å
O ×2 at 0.2653 0.8382 0.1727; neighbours 1 As at 1.64 Å, 1 Zn at 2.05 Å
O ×2 at 0.0337 0.3594 0.9404; neighbours 1 As at 1.69 Å, 1 V at 1.99 Å, 1 Zn at 2.21 Å
O ×2 at 0.6927 0.1469 0.3420; neighbours 2 V at 1.68–1.96 Å
O ×2 at 0.2120 0.1761 0.6663; neighbours 1 As at 1.82 Å, 1 Zn at 2.04 Å, 2 V at 2.19–2.34 Å
O ×2 at 0.1928 0.1804 0.3276; neighbours 1 As at 1.67 Å, 1 Zn at 2.11 Å
O ×2 at 0.8957 0.8187 0.8729; neighbours 1 As at 1.69 Å, 1 Zn at 2.14 Å, 1 V at 2.29 Å
O ×2 at 0.3851 0.7229 0.3668; neighbours 1 As at 1.68 Å, 1 V at 2.16 Å, 1 Zn at 2.20 Å
O ×2 at 0.4624 0.4156 0.2447; neighbours 1 As at 1.79 Å, 1 V at 1.91 Å, 1 Zn at 2.03 Å
O ×2 at 0.2841 0.8481 0.8291; neighbours 2 V at 1.93–2.14 Å, 1 As at 1.96 Å
Volume 323.2 Å³ per formula unit, formation energy -4320 kJ/mol